# Relaxed crystal structure (calculated, machine-learned potential, ±0.05 eV per atom)

TaOs3
Space group Pm-3m (No. 221), 4 atoms in the conventional cell
Cell: a = 3.897 Å
Ta ×1 at 0.0000 0.0000 0.0000; neighbours 12 Os at 2.76 Å, 6 Ta at 3.90 Å
Os ×3 at 0.0000 0.5000 0.5000; neighbours 8 Os at 2.76 Å, 4 Ta at 2.76 Å
Volume 59.2 Å³ per formula unit, formation energy -0.58 eV per formula unit